Relaxed crystal structures (calculated, ±0.05 eV per atom)

Rb2HgAuBr6
Space group I4/mmm (No. 139), 20 atoms in the conventional cell
Cell: a = 7.713 Å, c = 11.039 Å
Rb ×4 at 0.5000 0.0000 0.7500; neighbours 12 Br at 3.87–3.88 Å
Hg ×2 at 0.5000 0.5000 0.0000; neighbours 6 Br at 2.50–2.92 Å
Au ×2 at 0.0000 0.0000 0.0000; neighbours 6 Br at 2.54–3.02 Å
Br ×8 at 0.7673 0.7673 0.0000; neighbours 1 Au at 2.54 Å, 1 Hg at 2.92 Å, 4 Rb at 3.88 Å
Br ×4 at 0.5000 0.5000 0.7738; neighbours 1 Hg at 2.50 Å, 1 Au at 3.02 Å, 4 Rb at 3.87 Å
Volume 328.4 Å³ per formula unit, formation energy -9.70 eV per formula unit

ZrGe2
Space group Cmcm (No. 63), 12 atoms in the conventional cell
Cell: a = 3.795 Å, b = 15.019 Å, c = 3.765 Å
Zr ×4 at 0.0000 0.8945 0.7500; neighbours 10 Ge at 2.76–3.11 Å, 6 Zr at 3.69–3.80 Å
Ge ×4 at 0.0000 0.5589 0.7500; neighbours 2 Ge at 2.58 Å, 6 Zr at 2.76–3.11 Å
Ge ×4 at 0.0000 0.7496 0.2500; neighbours 4 Ge at 2.67 Å, 4 Zr at 2.88 Å
Volume 53.7 Å³ per formula unit, formation energy -2.00 eV per formula unit

Relaxed crystal structure (±0.03 eV per atom)

Li2FeSiO4
Space group P2_1/c (No. 14), 32 atoms in the conventional cell
Cell: a = 8.184 Å, b = 4.991 Å, c = 10.578 Å, β = 130.19 °
Li ×4; neighbours 4 O at 1.90–2.01 Å
Li ×4; neighbours 4 O at 1.93–1.98 Å
Fe ×4; neighbours 4 O at 1.97–2.07 Å
Si ×4; neighbours 4 O at 1.63 Å
O ×4; neighbours 1 Si at 1.63 Å, 2 Li at 1.94 Å, 1 Fe at 2.07 Å
O ×4; neighbours 1 Si at 1.63 Å, 2 Li at 1.93–2.01 Å, 1 Fe at 1.98 Å
O ×4; neighbours 1 Si at 1.63 Å, 2 Li at 1.93–1.98 Å, 1 Fe at 1.97 Å
O ×4; neighbours 1 Si at 1.63 Å, 2 Li at 1.90–1.96 Å, 1 Fe at 2.02 Å
Volume 82.5 Å³ per formula unit, formation energy -20.14 eV per formula unit